## Crystal structures (computed, machine-learned potential, ±0.05 eV/atom)

### NaBaHg2
Space group Fm-3m (No. 225), 16 atoms in the conventional cell
Cell: a = 7.857 Å
Ba ×4 at 0.5000 0.0000 0.5000
Na ×4 at 0.5000 0.5000 0.5000
Hg ×8 at 0.7500 0.2500 0.2500
Volume 121.3 Å³ per formula unit, formation energy -0.422 eV/atom

### AgO
Space group Cccm (No. 66), 8 atoms in the conventional cell
Cell: a = 4.502 Å, b = 4.531 Å, c = 5.568 Å
Ag ×4 at 0.2500 0.7500 0.0000
O ×4 at 0.5000 0.5000 0.7500
Volume 28.4 Å³ per formula unit, formation energy -0.014 eV/atom

### CoBi2O7
Space group P2_1/c (No. 14), 80 atoms in the conventional cell
Cell: a = 7.653 Å, b = 15.518 Å, c = 10.310 Å, β = 111.19 °
Co ×4 at 0.8665 0.6865 0.4734
Co ×4 at 0.5215 0.7809 0.3068
Bi ×4 at 0.6847 0.8501 0.6388
Bi ×4 at 0.0224 0.9913 0.7849
Bi ×4 at 0.0216 0.6924 0.7965
Bi ×4 at 0.6492 0.1586 0.0210
O ×4 at 0.7797 0.9730 0.6148
O ×4 at 0.4475 0.7932 0.6488
O ×4 at 0.5731 0.8670 0.4248
O ×4 at 0.9045 0.2782 0.5314
O ×4 at 0.5335 0.3723 0.3171
O ×4 at 0.4004 0.3083 0.5525
O ×4 at 0.1605 0.3991 0.6547
O ×4 at 0.7801 0.4000 0.7264
O ×4 at 0.7514 0.4743 0.5252
O ×4 at 0.9401 0.9199 0.3585
O ×4 at 0.7663 0.7581 0.3197
O ×4 at 0.9034 0.7276 0.1197
O ×4 at 0.2915 0.7657 0.3263
O ×4 at 0.0082 0.8874 0.1247
Volume 142.7 Å³ per formula unit, formation energy -0.565 eV/atom


### W3Br8
Space group Cmce (No. 64), 88 atoms in the conventional cell
Cell: a = 11.908 Å, b = 14.476 Å, c = 14.179 Å
W ×8 at 0.5000 0.9248 0.3861; neighbours 5 Br at 2.56–2.58 Å, 4 W at 2.69 Å
W ×16 at 0.6104 0.0749 0.4487; neighbours 5 Br at 2.52–2.63 Å, 4 W at 2.61–2.69 Å
Br ×8 at 0.5000 0.4537 0.4328; neighbours 1 Br at 2.33 Å
Br ×8 at 0.5000 0.8242 0.2376; neighbours 1 W at 2.56 Å
Br ×16 at 0.7645 0.1733 0.3797; neighbours 1 W at 2.52 Å
Br ×16 at 0.2151 0.9263 0.1122; neighbours 3 W at 2.56–2.63 Å
Br ×8 at 0.5000 0.4243 0.7886; neighbours 3 W at 2.58–2.62 Å
Br ×8 at 0.5000 0.2803 0.0083; neighbours 3 W at 2.57–2.61 Å
Volume 305.5 Å³ per formula unit, formation energy -0.451 eV/atom

### Li11Fe12B12O36
Space group P1 (No. 1), 71 atoms in the conventional cell
Cell: a = 8.886 Å, b = 8.912 Å, c = 11.230 Å, α = 66.68 °, β = 67.70 °, γ = 60.26 °
Li: neighbours 4 O at 1.83–2.14 Å
Fe: neighbours 5 O at 1.91–2.37 Å
B: neighbours 3 O at 1.35–1.40 Å
O: neighbours 1 B at 1.35–1.40 Å, 0 to 2 Li at 1.83–2.14 Å, 1 to 2 Fe at 1.91–2.37 Å
Volume 690.1 Å³ per formula unit, formation energy -2.237 eV/atom

### MoH27C9P3I2O
Space group P2_12_12_1 (No. 19), 172 atoms in the conventional cell
Cell: a = 9.823 Å, b = 10.650 Å, c = 18.439 Å
Mo ×4 at 0.2645 0.9340 0.8925; neighbours 1 O at 1.68 Å, 3 P at 2.49–2.52 Å, 2 I at 2.87–2.96 Å
P ×4 at 0.0250 0.8579 0.8909; neighbours 3 C at 1.81 Å, 1 Mo at 2.49 Å
P ×4 at 0.1992 0.1441 0.9429; neighbours 3 C at 1.82 Å, 1 Mo at 2.51 Å
P ×4 at 0.3307 0.7799 0.7951; neighbours 3 C at 1.81 Å, 1 Mo at 2.52 Å
H ×4 at 0.9500 0.8647 0.7664; neighbours 1 C at 1.09 Å
H ×4 at 0.9002 0.9996 0.8153; neighbours 1 C at 1.09 Å
H ×4 at 0.8101 0.8560 0.8279; neighbours 1 C at 1.09 Å
H ×4 at 0.8314 0.8548 0.9722; neighbours 1 C at 1.09 Å
H ×4 at 0.9184 0.0008 0.9775; neighbours 1 C at 1.09 Å
H ×4 at 0.9890 0.8652 0.0186; neighbours 1 C at 1.09 Å
H ×4 at 0.9096 0.6592 0.9071; neighbours 1 C at 1.09 Å
H ×4 at 0.0728 0.6610 0.9481; neighbours 1 C at 1.09 Å
H ×4 at 0.0570 0.6399 0.8528; neighbours 1 C at 1.09 Å
H ×4 at 0.2728 0.3576 0.9587; neighbours 1 C at 1.09 Å
H ×4 at 0.3095 0.3001 0.8700; neighbours 1 C at 1.09 Å
H ×4 at 0.4148 0.2552 0.9433; neighbours 1 C at 1.09 Å
H ×4 at 0.2903 0.0988 0.0611; neighbours 1 C at 1.09 Å
H ×4 at 0.1151 0.0638 0.0571; neighbours 1 C at 1.09 Å
H ×4 at 0.1683 0.2232 0.0655; neighbours 1 C at 1.09 Å
H ×4 at 0.0259 0.3033 0.9515; neighbours 1 C at 1.09 Å
H ×4 at 0.9516 0.1580 0.9246; neighbours 1 C at 1.09 Å
H ×4 at 0.0463 0.2463 0.8613; neighbours 1 C at 1.09 Å
H ×4 at 0.2517 0.6669 0.6907; neighbours 1 C at 1.09 Å
H ×4 at 0.1753 0.8182 0.6973; neighbours 1 C at 1.09 Å
H ×4 at 0.1144 0.6934 0.7519; neighbours 1 C at 1.09 Å
H ×4 at 0.3078 0.5940 0.8707; neighbours 1 C at 1.09 Å
H ×4 at 0.4799 0.6429 0.8612; neighbours 1 C at 1.09 Å
H ×4 at 0.3989 0.5630 0.7886; neighbours 1 C at 1.09 Å
H ×4 at 0.5629 0.8383 0.7687; neighbours 1 C at 1.09 Å
H ×4 at 0.4460 0.9005 0.7044; neighbours 1 C at 1.09 Å
H ×4 at 0.4925 0.7382 0.7008; neighbours 1 C at 1.09 Å
C ×4 at 0.9096 0.8979 0.8180; neighbours 3 H at 1.09 Å, 1 P at 1.81 Å
C ×4 at 0.9310 0.8998 0.9724; neighbours 3 H at 1.09 Å, 1 P at 1.82 Å
C ×4 at 0.0153 0.6879 0.8999; neighbours 3 H at 1.09 Å, 1 P at 1.82 Å
C ×4 at 0.3110 0.2777 0.9277; neighbours 3 H at 1.09 Å, 1 P at 1.82 Å
C ×4 at 0.1922 0.1322 0.0414; neighbours 3 H at 1.09 Å, 1 P at 1.82 Å
C ×4 at 0.0392 0.2194 0.9181; neighbours 3 H at 1.09 Å, 1 P at 1.82 Å
C ×4 at 0.2049 0.7347 0.7275; neighbours 3 H at 1.09 Å, 1 P at 1.82 Å
C ×4 at 0.3836 0.6296 0.8328; neighbours 3 H at 1.09 Å, 1 P at 1.82 Å
C ×4 at 0.4729 0.8181 0.7364; neighbours 3 H at 1.09 Å, 1 P at 1.81 Å
I ×4 at 0.5451 0.0082 0.9009; neighbours 1 Mo at 2.87 Å
I ×4 at 0.2129 0.0796 0.7583; neighbours 1 Mo at 2.96 Å
O ×4 at 0.2713 0.8489 0.9694; neighbours 1 Mo at 1.68 Å
Volume 482.3 Å³ per formula unit, formation energy -0.288 eV/atom

### FeC6N6
Space group Pc (No. 7), 26 atoms in the conventional cell
Cell: a = 4.970 Å, b = 10.572 Å, c = 7.726 Å, β = 90.12 °
Fe ×2 at 0.7541 0.6540 0.2056; neighbours 4 C at 1.90–1.97 Å, 2 N at 1.91 Å
C ×2 at 0.2761 0.0720 0.1856; neighbours 1 N at 1.16 Å, 1 C at 1.39 Å
C ×2 at 0.7634 0.4669 0.5108; neighbours 1 N at 1.16 Å, 1 Fe at 1.97 Å
C ×2 at 0.2763 0.7969 0.6813; neighbours 1 N at 1.16 Å, 1 C at 1.39 Å
C ×2 at 0.7723 0.7956 0.3567; neighbours 1 N at 1.17 Å, 1 Fe at 1.90 Å
C ×2 at 0.1368 0.3424 0.7042; neighbours 1 N at 1.16 Å, 1 Fe at 1.90 Å
C ×2 at 0.7750 0.2251 0.5250; neighbours 1 N at 1.16 Å, 1 Fe at 1.90 Å
N ×2 at 0.3692 0.3436 0.7039; neighbours 1 C at 1.16 Å, 1 Fe at 1.91 Å
N ×2 at 0.7823 0.1573 0.4062; neighbours 1 C at 1.16 Å
N ×2 at 0.2760 0.6873 0.6774; neighbours 1 C at 1.16 Å
N ×2 at 0.7781 0.8730 0.4641; neighbours 1 C at 1.17 Å
N ×2 at 0.2754 0.0374 0.6886; neighbours 1 C at 1.16 Å
N ×2 at 0.7650 0.4676 0.8907; neighbours 1 C at 1.16 Å, 1 Fe at 1.92 Å
Volume 203.0 Å³ per formula unit, formation energy 0.740 eV/atom

### C18BrF13
Space group Pnma (No. 62), 128 atoms in the conventional cell
Cell: a = 21.586 Å, b = 15.210 Å, c = 5.067 Å
C ×8 at 0.3890 0.0831 0.6566; neighbours 3 C at 1.39–1.48 Å
C ×8 at 0.3371 0.5849 0.7069; neighbours 1 F at 1.32 Å, 2 C at 1.38 Å
C ×4 at 0.3886 0.2500 0.6606; neighbours 2 C at 1.40 Å, 1 Br at 1.88 Å
C ×8 at 0.3187 0.5300 0.5033; neighbours 1 F at 1.33 Å, 2 C at 1.38 Å
C ×8 at 0.4190 0.1698 0.6233; neighbours 3 C at 1.39–1.48 Å
C ×8 at 0.4811 0.1717 0.5498; neighbours 1 F at 1.33 Å, 2 C at 1.38 Å
C ×8 at 0.3445 0.0529 0.4803; neighbours 1 F at 1.33 Å, 2 C at 1.38 Å
C ×8 at 0.3816 0.5567 0.8848; neighbours 1 F at 1.33 Å, 2 C at 1.38 Å
C ×8 at 0.4066 0.0266 0.8587; neighbours 1 F at 1.33 Å, 2 C at 1.38 Å
C ×4 at 0.0126 0.2500 0.9871; neighbours 1 F at 1.33 Å, 2 C at 1.38 Å
Br ×4 at 0.3058 0.2500 0.7728; neighbours 1 C at 1.88 Å
F ×8 at 0.1739 0.6038 0.7817; neighbours 1 C at 1.33 Å
F ×8 at 0.4885 0.5970 0.4890; neighbours 1 C at 1.33 Å
F ×4 at 0.0717 0.2500 0.0603; neighbours 1 C at 1.33 Å
F ×8 at 0.2233 0.0575 0.8306; neighbours 1 C at 1.33 Å
F ×8 at 0.3121 0.6637 0.7310; neighbours 1 C at 1.32 Å
F ×8 at 0.4483 0.0533 0.0353; neighbours 1 C at 1.33 Å
F ×8 at 0.1002 0.1100 0.5777; neighbours 1 C at 1.33 Å
Volume 415.9 Å³ per formula unit, formation energy -0.686 eV/atom

### K2CoHgF6
Space group Fm-3m (No. 225), 40 atoms in the conventional cell
Cell: a = 8.513 Å
K ×8 at 0.7500 0.2500 0.7500; neighbours 12 F at 3.01 Å
Co ×4 at 0.5000 0.5000 0.0000; neighbours 6 F at 2.01 Å
Hg ×4 at 0.5000 0.0000 0.0000; neighbours 6 F at 2.24 Å
F ×24 at 0.0000 0.5000 0.7366; neighbours 1 Co at 2.01 Å, 1 Hg at 2.24 Å, 4 K at 3.01 Å
Volume 154.2 Å³ per formula unit, formation energy -2.376 eV/atom